# Crystal structures of Li6NiFe5O12 (computed, ±4 kcal/mol)

A) C2/m, 214.7 Å³ per formula unit, energy above the lowest 0.0 kcal/mol
   Li: 6 O at 2.05–2.32 Å
   Fe: 6 O at 1.99–2.05 Å
   Ni: 6 O at 1.92–2.12 Å
   O: 2 to 3 Fe at 1.99–2.05 Å, 3 Li at 2.05–2.32 Å, 0 to 1 Ni at 1.92–2.12 Å

B) C2, 213.3 Å³ per formula unit, energy above the lowest 5.1 kcal/mol
   Li: 6 O at 2.09–2.20 Å
   Fe: 6 O at 1.94–2.02 Å
   Ni: 6 O at 2.06 Å
   O: 2 to 3 Fe at 1.94–2.02 Å, 3 Li at 2.09–2.20 Å, 0 to 1 Ni at 2.06 Å

* * *

# Crystal structures of Li6SbS2 (±7 meV/atom)

1) P-1, 155.5 Å³ per formula unit, relative energy 4 meV/atom; a = 4.307 Å, b = 6.803 Å, c = 11.323 Å, α = 106.1 °, β = 100.2 °, γ = 94.3 °
   Li: 1 to 4 S at 2.39–2.79 Å, 0 to 3 Sb at 2.65–3.02 Å
   Sb: 8 Li at 2.65–3.02 Å, 1 Sb at 2.96 Å
   S: 8 Li at 2.39–2.79 Å

2) I4/mmm, 153.0 Å³ per formula unit, relative energy 0 meV/atom; a = 4.002 Å, c = 19.111 Å
   Li: 2 to 4 S at 2.45 Å, 0 to 2 Sb at 2.79 Å
   Sb: 8 Li at 2.79 Å
   S: 8 Li at 2.45 Å